# Average voltages against Na, lowest structures at 0 K (computed, ±0.17 V)

{"composition without Na": "W7P2O25", "step": "W7P2O25 to NaW7P2O25", "Na per unit of it": "0 to 1", "voltage against Na metal (V)": "3.28"}
{"composition without Na": "ZnFeP2O8", "step": "NaZnFeP2O8 to Na2ZnFeP2O8", "Na per unit of it": "1 to 2", "voltage against Na metal (V)": "2.56"}
{"composition without Na": "ZrNbP3O12", "step": "ZrNbP3O12 to NaZrNbP3O12", "Na per unit of it": "0 to 1", "voltage against Na metal (V)": "2.31"}

* * *

# Crystal structure (±0.03 eV per atom)

P2O5
Space group Cc (No. 9), 56 atoms in the conventional cell
Cell: a = 10.918 Å, b = 11.527 Å, c = 8.606 Å, β = 127.99 °
P ×4 at 0.1317 0.5237 0.5311; neighbours 3 O at 1.47–2.01 Å
P ×4 at 0.6800 0.3518 0.8264; neighbours 4 O at 1.44–1.62 Å
P ×4 at 0.3763 0.5617 0.4834; neighbours 4 O at 1.48–1.62 Å
P ×4 at 0.7116 0.3504 0.2064; neighbours 3 O at 1.63–1.66 Å
O ×4 at 0.0817 0.4371 0.3774; neighbours 1 P at 1.47 Å
O ×4 at 0.3083 0.4150 0.0890; neighbours 2 P at 1.51–1.81 Å
O ×4 at 0.2732 0.5783 0.2666; neighbours 2 P at 1.48–2.01 Å
O ×4 at 0.9354 0.9291 0.5163; neighbours 1 O at 1.46 Å, 1 P at 1.62 Å
O ×4 at 0.7813 0.4699 0.8913; neighbours 1 O at 1.48 Å, 1 P at 1.62 Å
O ×4 at 0.0227 0.8578 0.0867; neighbours 2 P at 1.57–1.65 Å
O ×4 at 0.7509 0.5103 0.7075; neighbours 1 O at 1.48 Å, 1 P at 1.66 Å
O ×4 at 0.2028 0.7680 0.7228; neighbours 1 P at 1.44 Å
O ×4 at 0.0047 0.1026 0.2196; neighbours 1 O at 1.46 Å, 1 P at 1.62 Å
O ×4 at 0.7192 0.3188 0.0280; neighbours 2 P at 1.56–1.63 Å
Volume 106.7 Å³ per formula unit, formation energy -10.47 eV per formula unit

* * *

# Reaction energies between solids at 0 K

2 P2O5 + 3 MoO2 → Mo3P4O16   -0.08 ± 0.4 eV
Rb2O + 3 Tl2O3 → 2 RbTl3O5   -2.05 ± 0.3 eV
Ta2O5 + 4 SrO → Sr4Ta2O9   -3.78 ± 0.2 eV
2 BeF2 + RbF → RbBe2F5   -0.72 ± 0.06 eV
Tl2S + As2S3 → 2 TlAsS2   -0.44 ± 0.18 eV
MnS + Sb2S3 → MnSb2S4   -0.04 ± 0.16 eV

* * *

# Lowest-energy products of mixtures of solids, 0 K

16 P2O5 + 40 Ce ⟶ 4 Ce2O3 + 15 CeP + 17 CePO4   -221.22 ± 0.8 eV
NdI3 + SrI2: no products of lower energy found
EuS + Cr2S3: no products of lower energy found

* * *

# Crystal structures (±0.03 eV/atom)

### LiFePO4
Space group P1 (No. 1), 28 atoms in the conventional cell
Cell: a = 5.120 Å, b = 7.645 Å, c = 8.753 Å, α = 100.39 °, β = 90.09 °, γ = 90.40 °
Li ×1; neighbours 4 O at 1.88–2.15 Å
Li ×1; neighbours 4 O at 1.95–2.10 Å
Li ×1; neighbours 4 O at 1.99–2.17 Å
Li ×1; neighbours 4 O at 1.86–2.14 Å
Fe ×1; neighbours 4 O at 1.96–2.06 Å
Fe ×1; neighbours 6 O at 1.96–2.31 Å
Fe ×1; neighbours 6 O at 1.98–2.29 Å
Fe ×1; neighbours 4 O at 1.96–2.08 Å
P ×1; neighbours 4 O at 1.53 Å
P ×1; neighbours 4 O at 1.52–1.55 Å
P ×1; neighbours 4 O at 1.53–1.55 Å
P ×1; neighbours 4 O at 1.53–1.55 Å
O ×1; neighbours 1 P at 1.53 Å, 1 Fe at 1.96 Å
O ×1; neighbours 1 P at 1.55 Å, 1 Li at 1.95 Å, 1 Fe at 2.01 Å
O ×1; neighbours 1 P at 1.52 Å, 2 Li at 1.92–2.15 Å, 1 Fe at 2.12 Å
O ×1; neighbours 1 P at 1.53 Å, 2 Li at 1.86–2.08 Å, 1 Fe at 2.12 Å
O ×1; neighbours 1 P at 1.54 Å, 1 Fe at 2.06 Å, 1 Li at 2.17 Å
O ×1; neighbours 1 P at 1.54 Å, 1 Fe at 1.96 Å, 1 Li at 2.08 Å
O ×1; neighbours 1 P at 1.53 Å, 2 Fe at 2.04–2.12 Å
O ×1; neighbours 1 P at 1.55 Å, 1 Li at 2.03 Å, 2 Fe at 2.25–2.31 Å
O ×1; neighbours 1 P at 1.55 Å, 1 Li at 2.10 Å, 2 Fe at 2.23–2.29 Å
O ×1; neighbours 1 P at 1.53 Å, 2 Fe at 2.04–2.20 Å
O ×1; neighbours 1 P at 1.53 Å, 1 Fe at 1.98 Å, 1 Li at 2.03 Å
O ×1; neighbours 1 P at 1.54 Å, 1 Li at 2.05 Å, 1 Fe at 2.08 Å
O ×1; neighbours 1 P at 1.53 Å, 2 Li at 1.93–2.14 Å, 1 Fe at 2.08 Å
O ×1; neighbours 1 P at 1.53 Å, 2 Li at 1.88–2.11 Å, 1 Fe at 2.16 Å
O ×1; neighbours 1 P at 1.55 Å, 1 Li at 1.99 Å, 1 Fe at 2.01 Å
O ×1; neighbours 1 P at 1.53 Å, 1 Fe at 1.96 Å
Volume 84.2 Å³ per formula unit, formation energy -2.289 eV/atom

### Na6Zn3SnP4S2O24
Space group P1 (No. 1), 120 atoms in the conventional cell
Cell: a = 8.768 Å, b = 8.794 Å, c = 21.674 Å, α = 90.98 °, β = 91.76 °, γ = 119.33 °
Na: neighbours 5 to 9 O at 2.22–3.02 Å
Zn: neighbours 4 to 6 O at 1.92–2.34 Å
Sn: neighbours 6 O at 1.96–2.13 Å
P: neighbours 4 O at 1.49–1.59 Å
S: neighbours 4 O at 1.43–1.52 Å
O: neighbours 0 to 1 S at 1.43–1.52 Å, 0 to 1 Zn at 1.92–2.34 Å, 0 to 4 Na at 2.22–3.02 Å, 0 to 1 P at 1.49–1.59 Å, 0 to 1 Sn at 1.96–2.13 Å
Volume 485.0 Å³ per formula unit, formation energy -2.231 eV/atom

* * *

# XP4O12, X = V, Cr, Mn, Fe and Co, space group P2_1 (No. 4)

| compound | a (Å) | b (Å) | c (Å) | β (°) | volume per formula unit (Å³) | formation energy from the elements (eV/atom) |
| --- | --- | --- | --- | --- | --- | --- |
| VP4O12 | 5.094 | 13.381 | 7.147 | 101.0 | 239.1 | -2.347 |
| CrP4O12 | 5.042 | 13.259 | 7.182 | 101.3 | 235.4 | -2.245 |
| MnP4O12 | 4.985 | 13.153 | 7.133 | 101.3 | 229.3 | -2.212 |
| FeP4O12 | 5.178 | 13.287 | 7.195 | 98.0 | 245.1 | -2.116 |
| CoP4O12 | 4.935 | 13.055 | 7.164 | 102.0 | 225.8 | -2.014 |

* * *

# RP3O9, R = Al, Ga and In, space group Cc (No. 9) (±0.03 eV per atom)

compound	a (Å)	b (Å)	c (Å)	β (°)	volume per formula unit (Å³)	R–O distance (Å)	formation energy from the elements (eV per formula unit)
AlP3O9	12.816	18.621	9.194	126.8	146.4	1.84	−35.04
GaP3O9	12.950	18.843	9.277	126.9	150.8	1.92	−31.66
InP3O9	13.494	19.548	9.634	127.2	168.8	2.09	−31.09

* * *

# Reaction energies between solids at 0 K

2 P2O5 + 3 SrO = Sr3P4O13   -10.58 ± 0.3 eV
7 Ta2O5 + Ce2O3 = 2 CeTa7O19   -3.49 ± 0.7 eV
MnO2 + SO3 = MnSO5   -0.18 ± 0.16 eV
2 BF3 + SrF2 = SrB2F8   -1.62 ± 0.08 eV
3 CsCl + PrCl3 = Cs3PrCl6   -0.41 ± 0.07 eV
Si3N4 + Mn3N2 = 3 MnSiN2   -1.33 ± 0.4 eV
Na2Se + Y2Se3 = 2 NaYSe2   -1.27 ± 0.2 eV
CaTe + Tm2Te3 = CaTm2Te4   0.08 ± 0.2 eV
7 Ta2O5 + Bi2O3 = 2 BiTa7O19   -1.25 ± 0.7 eV
HgS + Bi2S3 = HgBi2S4   -0.01 ± 0.16 eV